## Relaxed crystal structures (computed, machine-learned potential, ±5 kJ/mol per atom)

### Cd4VN4
Space group C2/m (No. 12), 36 atoms in the conventional cell
Cell: a = 9.315 Å, b = 6.655 Å, c = 8.762 Å, β = 106.29 °
V ×4; neighbours 4 N at 1.82–1.87 Å
Cd ×4; neighbours 4 N at 2.22–2.42 Å
Cd ×4; neighbours 4 N at 2.28–2.34 Å
Cd ×8; neighbours 4 N at 2.30–2.47 Å
N ×8; neighbours 1 V at 1.84 Å, 4 Cd at 2.24–2.42 Å
N ×4; neighbours 1 V at 1.82 Å, 3 Cd at 2.22–2.28 Å
N ×4; neighbours 1 V at 1.87 Å, 5 Cd at 2.34–2.47 Å
Volume 130.3 Å³ per formula unit, formation energy 117 kJ/mol

### OsCoAl2
Space group Fm-3m (No. 225), 16 atoms in the conventional cell
Cell: a = 5.865 Å
Al ×8; neighbours 4 Co at 2.54 Å, 4 Os at 2.54 Å, 6 Al at 2.93 Å
Co ×4; neighbours 8 Al at 2.54 Å, 6 Os at 2.93 Å
Os ×4; neighbours 8 Al at 2.54 Å, 6 Co at 2.93 Å
Volume 50.4 Å³ per formula unit, formation energy -184 kJ/mol
Same arrangement of atoms: LiTiRh2, HfRh2Sn, HfZrRu2, TiCu2In

### BaSmFe4O12
Space group P4/mmm (No. 123), 18 atoms in the conventional cell
Cell: a = 5.324 Å, c = 7.471 Å
Ba ×1; neighbours 12 O at 2.66–2.78 Å
Sm ×1; neighbours 12 O at 2.52–2.66 Å
Fe ×4; neighbours 6 O at 1.87–1.89 Å
O ×8; neighbours 2 Fe at 1.89 Å, 1 Sm at 2.52 Å, 1 Ba at 2.78 Å
O ×2; neighbours 2 Fe at 1.87 Å, 2 Sm at 2.66 Å
O ×2; neighbours 2 Fe at 1.87 Å, 2 Ba at 2.66 Å
Volume 211.8 Å³ per formula unit, formation energy -2724 kJ/mol
Same arrangement of atoms: SrCaCo4O12, KNi4LaO12, SrCaNi4O12, KNaW4O12

### Sr2CeHfO6
Space group Pn-3 (No. 201), 40 atoms in the conventional cell
Cell: a = 8.402 Å
Sr ×2; neighbours 12 O at 2.96 Å
Sr ×6; neighbours 8 O at 2.51–3.05 Å
Ce ×4; neighbours 6 O at 2.22 Å
Hf ×4; neighbours 6 O at 2.08 Å
O ×24; neighbours 1 Hf at 2.08 Å, 1 Ce at 2.22 Å, 3 Sr at 2.51–3.05 Å
Volume 148.3 Å³ per formula unit, formation energy -3446 kJ/mol
Same arrangement of atoms: Sr2CeSbO6, Sr2PrSbO6, Sr2BiNbO6, Eu2BiNbO6

### ZrTc2
Space group P6_3/mmc (No. 194), 12 atoms in the conventional cell
Cell: a = 5.201 Å, c = 8.653 Å
Zr ×4; neighbours 12 Tc at 3.05–3.07 Å, 4 Zr at 3.19–3.25 Å
Tc ×2; neighbours 6 Tc at 2.66 Å, 6 Zr at 3.05 Å
Tc ×6; neighbours 6 Tc at 2.52–2.68 Å, 6 Zr at 3.07 Å
Volume 50.7 Å³ per formula unit, formation energy -100 kJ/mol
Same arrangement of atoms: Mg2Ce, KPb2, YbOs2, Li2Ca

### Y5Bi3
Space group Pnma (No. 62), 32 atoms in the conventional cell
Cell: a = 8.145 Å, b = 9.398 Å, c = 11.897 Å
Y ×4; neighbours 6 Bi at 3.08–3.38 Å, 12 Y at 3.47–4.71 Å
Y ×4; neighbours 5 Bi at 3.08–3.32 Å, 12 Y at 3.48–4.71 Å
Y ×8; neighbours 5 Bi at 3.05–3.47 Å, 10 Y at 3.35–4.66 Å
Y ×4; neighbours 5 Bi at 3.14–3.21 Å, 10 Y at 3.35–4.72 Å
Bi ×4; neighbours 8 Y at 3.05–3.36 Å
Bi ×8; neighbours 9 Y at 3.17–3.47 Å
Volume 227.6 Å³ per formula unit, formation energy -693 kJ/mol